Crystal structures of NaCeO2 (computed, from a machine-learned potential, ±0.6 kcal/mol)

1) R-3m, 61.9 Å³ per formula unit, relative energy 3.2 kcal/mol; a = 3.597 Å, c = 16.571 Å
   Na (0.333, 0.667, 0.667): 6 O at 2.59 Å
   Ce (0.000, 0.000, 0.500): 6 O at 2.40 Å
   O (0.333, 0.667, 0.427): 3 Ce at 2.40 Å, 3 Na at 2.59 Å

2) I4_1/amd, 62.3 Å³ per formula unit, relative energy 0.0 kcal/mol; a = 4.759 Å, c = 11.010 Å; origin choice 2
   Na (0.500, 0.750, 0.375): 4 O at 2.40 Å
   Ce (0.000, 0.250, 0.375): 6 O at 2.40 Å
   O (0.500, 0.250, 0.344): 2 Na at 2.40 Å, 3 Ce at 2.40 Å

---

Crystal structures of NaCeTiNbO6F (±7 meV/atom)

a) P4_122, 136.8 Å³ per formula unit, energy above the lowest 3 meV/atom; a = 7.275 Å, c = 10.337 Å
   Na: 2 F at 2.15 Å, 6 O at 2.46–2.82 Å
   Ce: 2 F at 2.32 Å, 6 O at 2.47–2.61 Å
   Ti: 6 O at 1.96 Å
   Nb: 6 O at 1.97–1.98 Å
   O: 0 to 2 Ti at 1.96 Å, 0 to 2 Nb at 1.97–1.98 Å, 0 to 2 Ce at 2.47–2.61 Å, 0 to 2 Na at 2.46–2.82 Å
   F: 2 Na at 2.15 Å, 2 Ce at 2.32 Å

b) Ima2, 137.4 Å³ per formula unit, energy above the lowest 0 meV/atom; a = 7.119 Å, b = 10.122 Å, c = 7.627 Å
   Na: 2 F at 2.17 Å, 6 O at 2.46–3.04 Å
   Ce: 2 F at 2.32 Å, 6 O at 2.47–2.65 Å
   Ti: 6 O at 1.95 Å
   Nb: 6 O at 1.83–2.27 Å
   O: 0 to 2 Ti at 1.95 Å, 0 to 2 Ce at 2.47–2.65 Å, 0 to 2 Nb at 1.83–2.27 Å, 0 to 2 Na at 2.46–3.04 Å
   F: 2 Na at 2.17 Å, 2 Ce at 2.32 Å